GRh5 (P6/mmm), G = Gd, Tb, Dy and Er (calculated, ±0.05 eV/atom)

compound  a (Å)  c (Å)  G–Rh distance (Å)  energy of formation (eV/atom)
GdRh5     5.177  4.287  2.99               -0.243
TbRh5     5.163  4.290  2.98               -0.251
DyRh5     5.154  4.292  2.98               -0.249
ErRh5     5.140  4.294  2.97               -0.238